Crystal structures (computed, ±5 kJ/mol per atom)

LiMnFeO4
Space group P4_322 (No. 95), 28 atoms in the conventional cell
Cell: a = 5.765 Å, c = 8.083 Å
Li ×4 at 0.5000 0.7376 0.0000
Mn ×4 at 0.7396 0.0000 0.2500
Fe ×4 at 0.7519 0.7519 0.6250
O ×8 at 0.5219 0.7686 0.2568
O ×8 at 0.7655 0.9842 0.0160
Volume 67.2 Å³ per formula unit, formation energy -1302 kJ/mol
Same arrangement of atoms: LiCoFeO4, LiCoSnO4, LiZnNbO4, LiCoVO4

---

BaSr7Mn3Ti5O24
Space group Cm (No. 8), 80 atoms in the conventional cell
Cell: a = 10.954 Å, b = 10.937 Å, c = 7.719 Å, β = 90.08 °
Ba ×2 at 0.7497 0.5000 0.7531
Sr ×4 at 0.0013 0.7519 0.7529
Sr ×2 at 0.2539 0.5000 0.7522
Sr ×4 at 0.0012 0.7509 0.2446
Sr ×2 at 0.2531 0.5000 0.2451
Sr ×2 at 0.7511 0.5000 0.2437
Ti ×2 at 0.0060 0.5000 0.9988
Ti ×2 at 0.5021 0.5000 0.4932
Ti ×4 at 0.7535 0.2494 0.4946
Ti ×2 at 0.0050 0.5000 0.4972
Mn ×2 at 0.5029 0.5000 0.9982
Mn ×4 at 0.7536 0.2479 0.9986
O ×2 at 0.4960 0.5000 0.7572
O ×4 at 0.2491 0.7465 0.7563
O ×2 at 0.0015 0.5000 0.7521
O ×2 at 0.4978 0.5000 0.2473
O ×4 at 0.2487 0.7491 0.2470
O ×2 at 0.9991 0.5000 0.2492
O ×4 at 0.3712 0.3755 0.0037
O ×4 at 0.1261 0.6261 0.0018
O ×4 at 0.1196 0.1257 0.0058
O ×4 at 0.8735 0.3706 0.0041
O ×4 at 0.3730 0.3762 0.5004
O ×4 at 0.1239 0.6250 0.5000
O ×4 at 0.1217 0.1266 0.4985
O ×4 at 0.8745 0.3733 0.4978
Volume 462.3 Å³ per formula unit, formation energy -12032 kJ/mol

---

SbN9
Space group R-3 (No. 148), 60 atoms in the conventional cell
Cell: a = 7.159 Å, c = 19.092 Å
Sb ×6 at 0.6667 0.3333 0.0247
N ×18 at 0.3395 0.4278 0.2928
N ×18 at 0.4881 0.4958 0.2505
N ×18 at 0.6243 0.5541 0.2109
Volume 141.2 Å³ per formula unit, formation energy 791 kJ/mol